## Relaxed crystal structures (calculated, machine-learned potential, ±0.7 kcal/mol per atom)

### Na8Ca3TiP6O24
Space group P3 (No. 143), 126 atoms in the conventional cell
Cell: a = 9.089 Å, c = 22.037 Å
Na ×3 at 0.3411 0.3305 0.2335; neighbours 6 O at 2.24–3.05 Å
Na ×3 at 0.3525 0.0087 0.7354; neighbours 6 O at 2.23–3.03 Å
Na ×3 at 0.9731 0.6645 0.5815; neighbours 8 O at 2.26–2.88 Å
Na ×3 at 0.9668 0.2972 0.0878; neighbours 7 O at 2.37–2.80 Å
Na ×3 at 0.6318 0.0005 0.9056; neighbours 7 O at 2.37–2.88 Å
Na ×3 at 0.6592 0.6416 0.4000; neighbours 6 O at 2.35–3.00 Å
Na ×1 at 0.6667 0.3333 0.4898; neighbours 6 O at 2.39–2.46 Å
Na ×1 at 0.6667 0.3333 0.9927; neighbours 6 O at 2.32–2.63 Å
Na ×1 at 0.3333 0.6667 0.8274; neighbours 6 O at 2.55–2.64 Å
Na ×1 at 0.3333 0.6667 0.3347; neighbours 6 O at 2.46–2.64 Å
Na ×1 at 0.0000 0.0000 0.1674; neighbours 6 O at 2.32–2.56 Å
Na ×1 at 0.0000 0.0000 0.6672; neighbours 6 O at 2.35–2.84 Å
Ca ×1 at 0.6667 0.3333 0.3392; neighbours 6 O at 2.30–2.32 Å
Ca ×1 at 0.6667 0.3333 0.8407; neighbours 6 O at 2.27–2.30 Å
Ca ×1 at 0.6667 0.3333 0.6431; neighbours 6 O at 2.38–2.40 Å
Ca ×1 at 0.6667 0.3333 0.1427; neighbours 6 O at 2.27–2.40 Å
Ca ×1 at 0.3333 0.6667 0.6783; neighbours 6 O at 2.23–2.36 Å
Ca ×1 at 0.3333 0.6667 0.1905; neighbours 6 O at 2.23–2.32 Å
Ca ×1 at 0.0000 0.0000 0.0173; neighbours 6 O at 2.25–2.31 Å
Ca ×1 at 0.0000 0.0000 0.5193; neighbours 6 O at 2.26–2.42 Å
Ca ×1 at 0.0000 0.0000 0.3178; neighbours 6 O at 2.35–2.41 Å
Ti ×1 at 0.3333 0.6667 0.9832; neighbours 6 O at 1.85–2.12 Å
Ti ×1 at 0.3333 0.6667 0.4881; neighbours 6 O at 1.94 Å
Ti ×1 at 0.0000 0.0000 0.8281; neighbours 6 O at 1.95 Å
P ×3 at 0.9777 0.3193 0.2469; neighbours 4 O at 1.53–1.55 Å
P ×3 at 0.9787 0.6602 0.7547; neighbours 4 O at 1.52–1.58 Å
P ×3 at 0.6293 0.6592 0.5852; neighbours 4 O at 1.52–1.56 Å
P ×3 at 0.6209 0.9635 0.0788; neighbours 4 O at 1.50–1.61 Å
P ×3 at 0.2944 0.9894 0.9232; neighbours 4 O at 1.50–1.57 Å
P ×3 at 0.3079 0.3197 0.4261; neighbours 4 O at 1.52–1.58 Å
O ×3 at 0.8536 0.2564 0.3007; neighbours 1 P at 1.54 Å, 1 Ca at 2.30 Å, 2 Na at 2.42–2.50 Å
O ×3 at 0.9263 0.5280 0.8052; neighbours 1 P at 1.53 Å, 1 Ca at 2.27 Å, 2 Na at 2.37–2.55 Å
O ×3 at 0.4192 0.2805 0.7000; neighbours 1 P at 1.53 Å, 3 Na at 2.36–3.03 Å, 1 Ca at 2.40 Å
O ×3 at 0.4283 0.1297 0.1894; neighbours 1 P at 1.55 Å, 1 Ca at 2.27 Å, 3 Na at 2.41–3.05 Å
O ×3 at 0.5214 0.5995 0.6426; neighbours 1 P at 1.52 Å, 1 Ca at 2.23 Å, 2 Na at 2.31–2.68 Å
O ×3 at 0.5157 0.8886 0.1348; neighbours 1 P at 1.50 Å, 1 Ca at 2.23 Å, 2 Na at 2.52–2.80 Å
O ×3 at 0.1554 0.6702 0.0228; neighbours 1 P at 1.61 Å, 1 Ti at 1.85 Å, 1 Na at 2.88 Å
O ×3 at 0.1636 0.4790 0.5358; neighbours 1 P at 1.56 Å, 1 Ti at 1.94 Å, 1 Na at 2.88 Å
O ×3 at 0.2390 0.0079 0.9855; neighbours 1 P at 1.50 Å, 1 Ca at 2.25 Å, 1 Na at 2.37 Å
O ×3 at 0.2441 0.2233 0.4855; neighbours 1 P at 1.52 Å, 1 Ca at 2.26 Å, 1 Na at 2.26 Å
O ×3 at 0.7592 0.9296 0.3776; neighbours 1 P at 1.52 Å, 1 Ca at 2.35 Å, 1 Na at 2.35 Å
O ×3 at 0.7998 0.8559 0.8777; neighbours 1 P at 1.57 Å, 1 Ti at 1.96 Å, 1 Na at 2.54 Å
O ×3 at 0.6681 0.1451 0.4097; neighbours 1 P at 1.53 Å, 1 Ca at 2.32 Å, 3 Na at 2.46–2.51 Å
O ×3 at 0.6985 0.5455 0.9057; neighbours 1 P at 1.52 Å, 1 Ca at 2.30 Å, 3 Na at 2.44–2.63 Å
O ×3 at 0.6659 0.5184 0.5669; neighbours 1 P at 1.53 Å, 1 Ca at 2.38 Å, 3 Na at 2.39–2.65 Å
O ×3 at 0.6439 0.1379 0.0649; neighbours 1 P at 1.52 Å, 3 Na at 2.32–2.59 Å, 1 Ca at 2.40 Å
O ×3 at 0.2685 0.4359 0.7433; neighbours 1 P at 1.52 Å, 2 Na at 2.23–2.64 Å, 1 Ca at 2.36 Å
O ×3 at 0.3893 0.8845 0.2580; neighbours 1 P at 1.54 Å, 2 Na at 2.27–2.46 Å, 1 Ca at 2.32 Å
O ×3 at 0.3263 0.8361 0.9186; neighbours 1 P at 1.56 Å, 1 Ti at 2.12 Å, 3 Na at 2.42–2.61 Å
O ×3 at 0.3516 0.5100 0.4329; neighbours 1 P at 1.58 Å, 1 Ti at 1.94 Å, 3 Na at 2.54–3.00 Å
O ×3 at 0.0309 0.8214 0.0842; neighbours 1 P at 1.52 Å, 1 Ca at 2.31 Å, 3 Na at 2.42–2.59 Å
O ×3 at 0.0350 0.2068 0.5956; neighbours 1 P at 1.53 Å, 3 Na at 2.35–2.72 Å, 1 Ca at 2.42 Å
O ×3 at 0.0582 0.2073 0.2397; neighbours 1 P at 1.53 Å, 2 Na at 2.24–2.32 Å, 1 Ca at 2.41 Å
O ×3 at 0.9473 0.8085 0.7750; neighbours 1 P at 1.58 Å, 1 Ti at 1.95 Å, 2 Na at 2.46–2.84 Å
Volume 525.5 Å³ per formula unit, formation energy -2710 kcal/mol

### Na6CaTi7P12O48
Space group P1 (No. 1), 222 atoms in the conventional cell
Cell: a = 8.580 Å, b = 14.882 Å, c = 21.711 Å, α = 89.86 °, β = 89.96 °, γ = 89.89 °
Na: neighbours 6 to 8 O at 2.24–3.02 Å
Ca: neighbours 6 O at 2.17–2.42 Å
Ti: neighbours 6 O at 1.84–2.06 Å
P: neighbours 4 O at 1.49–1.56 Å
O: neighbours 1 P at 1.49–1.56 Å, 0 to 1 Ti at 1.84–2.06 Å, 0 to 3 Na at 2.24–3.02 Å, 0 to 1 Ca at 2.17–2.42 Å
Volume 924.0 Å³ per formula unit, formation energy -4805 kcal/mol

### Na4CaTi3P6O24
Space group P1 (No. 1), 114 atoms in the conventional cell
Cell: a = 8.666 Å, b = 8.701 Å, c = 21.616 Å, α = 89.93 °, β = 89.98 °, γ = 60.26 °
Na: neighbours 6 to 8 O at 2.22–2.99 Å
Ca: neighbours 6 O at 2.13–2.44 Å
Ti: neighbours 6 O at 1.84–2.13 Å
P: neighbours 4 O at 1.48–1.59 Å
O: neighbours 1 P at 1.48–1.59 Å, 0 to 1 Ca at 2.13–2.44 Å, 0 to 3 Na at 2.22–2.99 Å, 0 to 1 Ti at 1.84–2.13 Å
Volume 471.7 Å³ per formula unit, formation energy -2455 kcal/mol